# Relaxed crystal structures (calculated, ±5 kJ/mol per atom)

Ca3CuN3
Space group P6_3/m (No. 176), 14 atoms in the conventional cell
Cell: a = 7.155 Å, c = 4.986 Å
Ca ×6 at 0.9272 0.6434 0.2500; neighbours 5 N at 2.42–2.56 Å
Cu ×2 at 0.6667 0.3333 0.7500; neighbours 3 N at 1.88 Å
N ×6 at 0.9152 0.6088 0.7500; neighbours 1 Cu at 1.88 Å, 5 Ca at 2.42–2.56 Å
Volume 110.5 Å³ per formula unit, formation energy -281 kJ/mol

CaCuN
Space group C2/m (No. 12), 24 atoms in the conventional cell
Cell: a = 17.208 Å, b = 3.828 Å, c = 6.755 Å, β = 110.30 °
Ca ×4 at 0.2579 0.0000 0.3144; neighbours 4 N at 2.32–2.57 Å
Ca ×4 at 0.0530 0.5000 0.3348; neighbours 3 N at 2.27–2.49 Å
Cu ×4 at 0.3648 0.0000 0.9904; neighbours 2 N at 1.84–1.89 Å
Cu ×4 at 0.0949 0.0000 0.7223; neighbours 2 N at 1.92 Å
N ×4 at 0.4033 0.0000 0.2889; neighbours 3 Cu at 1.89–1.92 Å, 3 Ca at 2.39–2.57 Å
N ×4 at 0.1796 0.5000 0.3000; neighbours 1 Cu at 1.84 Å, 4 Ca at 2.27–2.45 Å
Volume 52.2 Å³ per formula unit, formation energy -122 kJ/mol

CaCuN
Space group P-6m2 (No. 187), 3 atoms in the conventional cell
Cell: a = 4.139 Å, c = 3.696 Å
Ca ×1 at 0.6667 0.3333 0.0000; neighbours 3 N at 2.39 Å
Cu ×1 at 0.3333 0.6667 0.5000; neighbours 2 N at 1.85 Å
N ×1 at 0.3333 0.6667 0.0000; neighbours 2 Cu at 1.85 Å, 3 Ca at 2.39 Å
Volume 54.8 Å³ per formula unit, formation energy -103 kJ/mol

Ca5CuN4
Space group Pmmn (No. 59), 20 atoms in the conventional cell, origin choice 2
Cell: a = 7.603 Å, b = 7.768 Å, c = 6.251 Å
Ca ×8 at 0.5261 0.0284 0.7437; neighbours 4 N at 2.41–2.63 Å
Ca ×2 at 0.7500 0.2500 0.2140; neighbours 4 N at 2.30–2.33 Å
Cu ×2 at 0.2500 0.2500 0.0039; neighbours 2 N at 1.86 Å
N ×4 at 0.0055 0.2500 0.0181; neighbours 1 Cu at 1.86 Å, 5 Ca at 2.30–2.63 Å
N ×4 at 0.7500 0.0330 0.4714; neighbours 5 Ca at 2.33–2.54 Å
Volume 184.6 Å³ per formula unit, formation energy -468 kJ/mol


# Relaxed crystal structures (±0.03 eV/atom)

### CaCuP4O12
Space group C2/c (No. 15), 72 atoms in the conventional cell
Cell: a = 12.283 Å, b = 8.645 Å, c = 9.535 Å, β = 118.71 °
Ca ×4 at 0.0000 0.9459 0.2500; neighbours 6 O at 2.23–2.37 Å
Cu ×4 at 0.2500 0.2500 0.0000; neighbours 6 O at 2.00–2.25 Å
P ×8 at 0.8073 0.4967 0.3027; neighbours 4 O at 1.47–1.59 Å
P ×8 at 0.9922 0.7162 0.5293; neighbours 4 O at 1.46–1.61 Å
O ×8 at 0.9118 0.3798 0.3160; neighbours 2 P at 1.59–1.61 Å
O ×8 at 0.8759 0.6024 0.4563; neighbours 2 P at 1.58 Å
O ×8 at 0.7592 0.5848 0.1527; neighbours 1 P at 1.47 Å, 1 Cu at 2.00 Å
O ×8 at 0.7127 0.4074 0.3283; neighbours 1 P at 1.51 Å, 1 Cu at 2.00 Å, 1 Ca at 2.37 Å
O ×8 at 0.0451 0.7299 0.4181; neighbours 1 P at 1.49 Å, 1 Cu at 2.25 Å, 1 Ca at 2.35 Å
O ×8 at 0.9546 0.8579 0.5789; neighbours 1 P at 1.46 Å, 1 Ca at 2.23 Å
Volume 222.0 Å³ per formula unit, formation energy −2.478 eV/atom

### Ca3Cu3P4O16
Space group P2_1/c (No. 14), 52 atoms in the conventional cell
Cell: a = 8.867 Å, b = 4.876 Å, c = 16.540 Å, β = 118.35 °
Ca ×4 at 0.3047 0.4623 0.7649; neighbours 9 O at 2.31–3.01 Å
Ca ×2 at 0.0000 0.0000 0.0000; neighbours 6 O at 2.28–2.39 Å
Cu ×4 at 0.7960 0.4720 0.6198; neighbours 5 O at 1.90–2.17 Å
Cu ×2 at 0.5000 0.0000 0.5000; neighbours 4 O at 1.92–1.95 Å
P ×4 at 0.9645 0.0173 0.3404; neighbours 4 O at 1.51–1.56 Å
P ×4 at 0.4386 0.9900 0.0941; neighbours 4 O at 1.50–1.57 Å
O ×4 at 0.8248 0.9643 0.2397; neighbours 1 P at 1.56 Å, 1 Cu at 1.90 Å, 2 Ca at 2.36–3.01 Å
O ×4 at 0.9681 0.1704 0.8570; neighbours 1 P at 1.54 Å, 1 Cu at 2.17 Å, 2 Ca at 2.39–2.51 Å
O ×4 at 0.1414 0.9273 0.3533; neighbours 1 P at 1.54 Å, 1 Cu at 2.02 Å, 1 Ca at 2.55 Å
O ×4 at 0.9077 0.8585 0.3994; neighbours 1 P at 1.51 Å, 2 Ca at 2.28–2.92 Å
O ×4 at 0.5732 0.8081 0.0822; neighbours 1 P at 1.57 Å, 2 Cu at 1.92–2.07 Å, 1 Ca at 2.59 Å
O ×4 at 0.4376 0.5990 0.6810; neighbours 1 P at 1.50 Å, 2 Ca at 2.31–2.69 Å
O ×4 at 0.2647 0.9450 0.0090; neighbours 1 P at 1.53 Å, 1 Cu at 1.94 Å, 1 Ca at 2.30 Å
O ×4 at 0.5002 0.2108 0.6004; neighbours 1 P at 1.54 Å, 1 Cu at 1.95 Å, 1 Ca at 2.40 Å
Volume 314.7 Å³ per formula unit, formation energy −2.556 eV/atom

### CaCuRu2P4O14
Space group P-1 (No. 2), 22 atoms in the conventional cell
Cell: a = 4.787 Å, b = 6.907 Å, c = 7.921 Å, α = 92.42 °, β = 90.32 °, γ = 107.03 °
Ca ×1 at 0.0000 0.5000 0.0000; neighbours 8 O at 2.36–2.61 Å
Cu ×1 at 0.5000 0.0000 0.5000; neighbours 4 O at 2.18–2.47 Å
P ×2 at 0.8892 0.8142 0.7598; neighbours 4 O at 1.50–1.60 Å
P ×2 at 0.5391 0.6187 0.2618; neighbours 4 O at 1.51–1.61 Å
Ru ×1 at 0.0000 0.5000 0.5000; neighbours 6 O at 2.14 Å
Ru ×1 at 0.5000 0.0000 0.0000; neighbours 6 O at 2.01–2.07 Å
O ×2 at 0.5078 0.7338 0.1074; neighbours 1 P at 1.52 Å, 1 Ru at 2.07 Å, 1 Ca at 2.61 Å
O ×2 at 0.0105 0.8001 0.5876; neighbours 1 P at 1.50 Å, 1 Ru at 2.14 Å, 1 Cu at 2.47 Å
O ×2 at 0.6804 0.5960 0.8031; neighbours 2 P at 1.60 Å, 1 Ca at 2.42 Å
O ×2 at 0.7080 0.9603 0.7808; neighbours 1 P at 1.52 Å, 1 Ru at 2.05 Å
O ×2 at 0.8378 0.5850 0.2712; neighbours 1 P at 1.52 Å, 1 Ru at 2.14 Å, 1 Ca at 2.40 Å
O ×2 at 0.1111 0.8321 0.9046; neighbours 1 P at 1.54 Å, 1 Ru at 2.01 Å, 1 Ca at 2.36 Å
O ×2 at 0.5762 0.3187 0.5743; neighbours 1 P at 1.51 Å, 1 Ru at 2.15 Å, 1 Cu at 2.18 Å
Volume 250.1 Å³ per formula unit, formation energy −2.077 eV/atom


# Isostructural CaCu3T4O12, T = Cr, Mo and W, Im-3 (No. 204) (±0.03 eV per atom)

compound: CaCu3Cr4O12, CaCu3Mo4O12, CaCu3W4O12
a (Å): 7.212, 7.500, 7.560
volume per formula unit (Å³): 187.6, 210.9, 216.0
T–O distance (Å): 1.93, 1.97, 1.96
formation energy (eV per formula unit): -36.59, -36.02, -36.89


# Ca2CuO3 polymorphs (±0.9 kcal/mol)

A) Immm, 74.2 Å³ per formula unit, relative energy 0.0 kcal/mol
   Ca: 7 O at 2.31–2.49 Å
   Cu: 4 O at 1.88–1.95 Å
   O: 2 Cu at 1.88 Å, 4 Ca at 2.44 Å
   O: 1 Cu at 1.95 Å, 5 Ca at 2.31–2.49 Å
B) Immm, 105.2 Å³ per formula unit, relative energy 62.0 kcal/mol
   Ca: 5 O at 2.34 Å
   Cu: 2 O at 1.68 Å
   O: 2 Cu at 1.68 Å
   O: 5 Ca at 2.34 Å